# Relaxed crystal structure (computed, ±0.05 eV per atom)

Ta2WRu
Space group Fm-3m (No. 225), 16 atoms in the conventional cell
Cell: a = 6.359 Å
Ta ×8 at 0.7500 0.2500 0.7500
Ru ×4 at 0.5000 0.5000 0.5000
W ×4 at 0.5000 0.5000 0.0000
Volume 64.3 Å³ per formula unit, formation energy −1.21 eV per formula unit
Same arrangement of atoms: Rh2CuGa, Ti2RePt, LiVRh2, LiCu2Si